Crystal structures (computed, ±0.7 kcal/mol per atom)

Ba2W2F11
Space group P3_2 (No. 145), 45 atoms in the conventional cell
Cell: a = 8.818 Å, c = 11.532 Å
Ba ×3; neighbours 9 F at 2.48–3.40 Å
Ba ×3; neighbours 7 F at 2.49–2.83 Å
W ×3; neighbours 6 F at 1.96–2.09 Å, 1 W at 2.45 Å
W ×3; neighbours 6 F at 1.92–2.07 Å, 1 W at 2.45 Å
F ×3; neighbours 2 W at 2.00–2.06 Å
F ×3; neighbours 1 W at 2.01 Å, 2 Ba at 2.67–2.83 Å
F ×3; neighbours 1 W at 1.96 Å, 2 Ba at 2.79–3.40 Å
F ×3; neighbours 1 W at 1.97 Å, 1 Ba at 2.60 Å
F ×3; neighbours 3 Ba at 2.48–2.50 Å
F ×3; neighbours 2 W at 2.07–2.09 Å
F ×3; neighbours 3 Ba at 2.55–2.81 Å
F ×3; neighbours 1 W at 1.96 Å, 2 Ba at 2.70–2.78 Å
F ×3; neighbours 2 W at 2.04–2.09 Å, 1 Ba at 2.73 Å
F ×3; neighbours 1 W at 1.92 Å, 1 Ba at 2.69 Å
F ×3; neighbours 1 W at 1.93 Å, 1 Ba at 2.82 Å
Volume 258.9 Å³ per formula unit, formation energy -1052 kcal/mol

Ba2YW2F11
Space group P3_2 (No. 145), 48 atoms in the conventional cell
Cell: a = 7.482 Å, c = 14.841 Å
Ba ×3; neighbours 12 F at 2.63–3.14 Å
Ba ×3; neighbours 11 F at 2.60–3.28 Å
Y ×3; neighbours 7 F at 2.14–2.36 Å
W ×3; neighbours 4 F at 1.95–2.35 Å, 1 W at 2.24 Å
W ×3; neighbours 5 F at 1.99–2.53 Å, 1 W at 2.24 Å
F ×3; neighbours 1 W at 2.03 Å, 2 Ba at 2.79–2.97 Å
F ×3; neighbours 1 W at 1.95 Å, 2 Ba at 2.93–3.09 Å
F ×3; neighbours 1 Y at 2.15 Å, 2 Ba at 2.63–2.79 Å
F ×3; neighbours 1 W at 2.05 Å, 3 Ba at 2.77–3.14 Å
F ×3; neighbours 1 Y at 2.14 Å, 3 Ba at 2.74–3.10 Å
F ×3; neighbours 1 W at 2.03 Å, 1 Y at 2.32 Å, 2 Ba at 2.68–3.28 Å
F ×3; neighbours 1 Y at 2.26 Å, 1 W at 2.35 Å, 2 Ba at 2.76–3.00 Å
F ×3; neighbours 1 W at 1.99 Å, 2 Ba at 2.60–2.94 Å
F ×3; neighbours 2 W at 2.10–2.53 Å, 1 Y at 2.31 Å, 1 Ba at 2.80 Å
F ×3; neighbours 1 W at 2.07 Å, 1 Y at 2.36 Å, 2 Ba at 3.06–3.13 Å
F ×3; neighbours 1 Y at 2.17 Å, 2 Ba at 2.63–2.68 Å
Volume 239.8 Å³ per formula unit, formation energy -1197 kcal/mol

Crystal structures (±3 kJ/mol per atom)

### BaZnWF7
Space group P2_1/c (No. 14), 40 atoms in the conventional cell
Cell: a = 5.621 Å, b = 10.041 Å, c = 9.724 Å, β = 92.52 °
Ba ×4 at 0.2388 0.3237 0.5042; neighbours 12 F at 2.62–3.20 Å
Zn ×4 at 0.8147 0.3949 0.1912; neighbours 6 F at 1.91–2.16 Å
W ×4 at 0.3048 0.6112 0.1831; neighbours 6 F at 2.03–2.08 Å
F ×4 at 0.3713 0.4520 0.8804; neighbours 1 Zn at 1.97 Å, 1 W at 2.05 Å, 1 Ba at 3.12 Å
F ×4 at 0.1368 0.0624 0.6201; neighbours 1 Zn at 2.01 Å, 1 W at 2.06 Å, 1 Ba at 2.92 Å
F ×4 at 0.0069 0.7128 0.2458; neighbours 1 W at 2.08 Å, 1 Zn at 2.16 Å, 2 Ba at 2.87–2.96 Å
F ×4 at 0.5996 0.4620 0.6282; neighbours 1 W at 2.03 Å, 2 Ba at 2.69 Å
F ×4 at 0.2359 0.7993 0.4923; neighbours 1 Zn at 2.04 Å, 1 W at 2.08 Å, 2 Ba at 2.94–3.20 Å
F ×4 at 0.4748 0.7841 0.2478; neighbours 1 W at 2.07 Å, 1 Zn at 2.08 Å, 2 Ba at 3.02–3.04 Å
F ×4 at 0.0971 0.9604 0.1288; neighbours 1 Zn at 1.91 Å, 2 Ba at 2.62 Å
Volume 137.1 Å³ per formula unit, formation energy −2802 kJ/mol

---

### BaYF5
Space group C2/c (No. 15), 28 atoms in the conventional cell
Cell: a = 4.396 Å, b = 16.082 Å, c = 5.837 Å, β = 92.71 °
Ba ×4 at 0.0000 0.6728 0.2500; neighbours 10 F at 2.66–3.05 Å
Y ×4 at 0.0000 0.9261 0.2500; neighbours 8 F at 2.23–2.31 Å
F ×8 at 0.7267 0.5348 0.0937; neighbours 2 Y at 2.23–2.29 Å, 1 Ba at 2.66 Å
F ×8 at 0.5116 0.6840 0.5110; neighbours 1 Y at 2.26 Å, 3 Ba at 2.66–2.70 Å
F ×4 at 0.5000 0.8819 0.2500; neighbours 2 Y at 2.31 Å, 2 Ba at 3.05 Å
Volume 103.1 Å³ per formula unit, formation energy −2967 kJ/mol

---

### BaY2F8
Space group I-42m (No. 121), 22 atoms in the conventional cell
Cell: a = 5.350 Å, c = 13.359 Å
Ba ×2 at 0.0000 0.0000 0.5000; neighbours 8 F at 2.49–2.99 Å
Y ×4 at 0.5000 0.5000 0.3112; neighbours 6 F at 2.09–2.23 Å
F ×8 at 0.7933 0.7933 0.0854; neighbours 1 Y at 2.09 Å, 1 Ba at 2.49 Å
F ×8 at 0.2941 0.7059 0.1913; neighbours 2 Y at 2.23 Å, 1 Ba at 2.99 Å
Volume 191.2 Å³ per formula unit, formation energy −4561 kJ/mol

---

### Ba2YF7
Space group P2_1/c (No. 14), 40 atoms in the conventional cell
Cell: a = 5.753 Å, b = 12.967 Å, c = 8.738 Å, β = 90.61 °
Ba ×4 at 0.2620 0.2216 0.0586; neighbours 10 F at 2.63–3.33 Å
Ba ×4 at 0.2606 0.5632 0.1733; neighbours 10 F at 2.62–3.38 Å
Y ×4 at 0.2217 0.8760 0.2088; neighbours 7 F at 2.19–2.26 Å
F ×4 at 0.1249 0.0735 0.8735; neighbours 1 Y at 2.21 Å, 2 Ba at 2.62 Å
F ×4 at 0.9920 0.2669 0.8038; neighbours 1 Y at 2.23 Å, 3 Ba at 2.65–2.76 Å
F ×4 at 0.0088 0.6046 0.9191; neighbours 1 Y at 2.23 Å, 3 Ba at 2.69–2.79 Å
F ×4 at 0.2872 0.8581 0.9632; neighbours 1 Y at 2.20 Å, 3 Ba at 2.73–3.33 Å
F ×4 at 0.5188 0.3958 0.0966; neighbours 1 Y at 2.26 Å, 3 Ba at 2.72–2.74 Å
F ×4 at 0.2964 0.0415 0.2126; neighbours 1 Y at 2.19 Å, 3 Ba at 2.70–3.38 Å
F ×4 at 0.4822 0.7477 0.1895; neighbours 1 Y at 2.25 Å, 3 Ba at 2.66–2.71 Å
Volume 163.0 Å³ per formula unit, formation energy −4173 kJ/mol

---

### BaYF5
Space group P2_1/c (No. 14), 56 atoms in the conventional cell
Cell: a = 10.811 Å, b = 7.514 Å, c = 15.023 Å, β = 132.73 °
Ba ×4 at 0.0341 0.7502 0.1968; neighbours 11 F at 2.58–3.50 Å
Ba ×4 at 0.7633 0.7505 0.2975; neighbours 9 F at 2.54–2.95 Å
Y ×4 at 0.7583 0.2501 0.9730; neighbours 7 F at 2.16–2.30 Å
Y ×4 at 0.4798 0.2506 0.0965; neighbours 7 F at 2.16–2.32 Å
F ×4 at 0.6087 0.2522 0.0210; neighbours 2 Y at 2.17–2.32 Å, 1 Ba at 3.27 Å
F ×4 at 0.0460 0.7498 0.0311; neighbours 1 Y at 2.16 Å, 2 Ba at 2.58–2.66 Å
F ×4 at 0.7233 0.7492 0.1000; neighbours 1 Y at 2.18 Å, 2 Ba at 2.60–2.69 Å
F ×4 at 0.9555 0.4159 0.1386; neighbours 1 Y at 2.26 Å, 3 Ba at 2.61–2.78 Å
F ×4 at 0.3088 0.4536 0.0757; neighbours 2 Y at 2.25–2.30 Å, 2 Ba at 2.93–3.50 Å
F ×4 at 0.3097 0.0459 0.0753; neighbours 2 Y at 2.25–2.30 Å, 2 Ba at 2.95–3.50 Å
F ×4 at 0.9553 0.0845 0.1386; neighbours 1 Y at 2.25 Å, 3 Ba at 2.61–2.79 Å
F ×4 at 0.6851 0.4383 0.2090; neighbours 1 Y at 2.16 Å, 2 Ba at 2.54–2.72 Å
F ×4 at 0.6845 0.0619 0.2075; neighbours 1 Y at 2.16 Å, 2 Ba at 2.54–2.72 Å
F ×4 at 0.4609 0.7496 0.2230; neighbours 2 Y at 2.19–2.32 Å, 1 Ba at 2.64 Å
Volume 112.1 Å³ per formula unit, formation energy −2929 kJ/mol

---

### BaYF5
Space group P2_1/m (No. 11), 28 atoms in the conventional cell
Cell: a = 7.511 Å, b = 7.515 Å, c = 7.945 Å, β = 91.25 °
Ba ×2 at 0.1405 0.7500 0.0340; neighbours 11 F at 2.58–3.50 Å
Ba ×2 at 0.6683 0.7500 0.7634; neighbours 9 F at 2.55–2.94 Å
Y ×2 at 0.3121 0.2500 0.7582; neighbours 7 F at 2.16–2.31 Å
Y ×2 at 0.7867 0.2500 0.4799; neighbours 7 F at 2.16–2.32 Å
F ×2 at 0.0664 0.2500 0.6090; neighbours 2 Y at 2.17–2.32 Å, 1 Ba at 3.26 Å
F ×2 at 0.4839 0.7500 0.0459; neighbours 1 Y at 2.16 Å, 2 Ba at 2.58–2.66 Å
F ×2 at 0.0232 0.7500 0.7230; neighbours 1 Y at 2.18 Å, 2 Ba at 2.61–2.69 Å
F ×4 at 0.1781 0.4148 0.9555; neighbours 1 Y at 2.25 Å, 3 Ba at 2.61–2.78 Å
F ×4 at 0.6584 0.4531 0.3095; neighbours 2 Y at 2.24–2.31 Å, 2 Ba at 2.94–3.50 Å
F ×4 at 0.7681 0.4372 0.6851; neighbours 1 Y at 2.16 Å, 2 Ba at 2.55–2.71 Å
F ×2 at 0.5151 0.7500 0.4610; neighbours 2 Y at 2.19–2.32 Å, 1 Ba at 2.64 Å
Volume 112.1 Å³ per formula unit, formation energy −2929 kJ/mol

---

### Ba5Y3F19
Space group P-1 (No. 2), 54 atoms in the conventional cell
Cell: a = 7.471 Å, b = 10.837 Å, c = 11.667 Å, α = 84.10 °, β = 74.81 °, γ = 71.57 °
Ba ×2 at 0.7610 0.5050 0.9906; neighbours 10 F at 2.54–3.28 Å
Ba ×2 at 0.5065 0.7310 0.6752; neighbours 9 F at 2.49–2.86 Å
Ba ×2 at 0.0622 0.1556 0.1843; neighbours 9 F at 2.60–2.97 Å
Ba ×2 at 0.7851 0.8391 0.2140; neighbours 11 F at 2.54–3.29 Å
Ba ×2 at 0.3102 0.6727 0.3282; neighbours 10 F at 2.55–3.52 Å
Y ×2 at 0.4047 0.8514 0.0092; neighbours 7 F at 2.13–2.39 Å
Y ×2 at 0.7775 0.9439 0.5099; neighbours 8 F at 2.18–2.53 Å
Y ×2 at 0.0864 0.5251 0.6359; neighbours 7 F at 2.15–2.36 Å
F ×2 at 0.4723 0.8184 0.1804; neighbours 1 Y at 2.15 Å, 2 Ba at 2.55 Å
F ×2 at 0.3325 0.0665 0.9951; neighbours 2 Y at 2.22–2.39 Å, 2 Ba at 2.60–2.80 Å
F ×2 at 0.6966 0.3697 0.4332; neighbours 1 Y at 2.21 Å, 2 Ba at 2.73–2.76 Å
F ×2 at 0.3894 0.6588 0.0539; neighbours 1 Y at 2.13 Å, 3 Ba at 2.54–3.11 Å
F ×2 at 0.2557 0.8564 0.8714; neighbours 1 Y at 2.17 Å, 3 Ba at 2.66–3.29 Å
F ×2 at 0.6479 0.7379 0.8731; neighbours 1 Y at 2.19 Å, 3 Ba at 2.67–2.80 Å
F ×2 at 0.6118 0.9461 0.6967; neighbours 1 Y at 2.21 Å, 3 Ba at 2.74–3.13 Å
F ×2 at 0.2005 0.9499 0.6603; neighbours 1 Y at 2.18 Å, 3 Ba at 2.75–2.88 Å
F ×2 at 0.9216 0.4073 0.1918; neighbours 1 Y at 2.19 Å, 3 Ba at 2.60–3.07 Å
F ×2 at 0.5284 0.8833 0.4779; neighbours 2 Y at 2.29–2.44 Å, 2 Ba at 2.69–3.16 Å
F ×2 at 0.8791 0.0916 0.5643; neighbours 2 Y at 2.18–2.40 Å, 1 Ba at 2.75 Å
F ×2 at 0.4851 0.5362 0.8054; neighbours 4 Ba at 2.49–3.28 Å
F ×2 at 0.8979 0.7392 0.6278; neighbours 2 Y at 2.31–2.53 Å, 2 Ba at 2.70–2.86 Å
F ×2 at 0.9166 0.7708 0.3986; neighbours 1 Y at 2.20 Å, 2 Ba at 2.54–2.72 Å
F ×2 at 0.0855 0.3124 0.9694; neighbours 4 Ba at 2.62–2.88 Å
F ×2 at 0.9180 0.4167 0.7658; neighbours 1 Y at 2.20 Å, 3 Ba at 2.70–2.99 Å
F ×2 at 0.3273 0.3627 0.6621; neighbours 1 Y at 2.15 Å, 2 Ba at 2.64–2.73 Å
F ×2 at 0.1120 0.9094 0.1283; neighbours 1 Y at 2.20 Å, 3 Ba at 2.70–3.52 Å
F ×2 at 0.8218 0.5272 0.5603; neighbours 2 Y at 2.29–2.36 Å, 2 Ba at 2.73–2.81 Å
Volume 432.3 Å³ per formula unit, formation energy −11141 kJ/mol

---

### BaY2F8
Space group P4/mmm (No. 123), 11 atoms in the conventional cell
Cell: a = 5.368 Å, c = 6.263 Å
Ba ×1 at 0.5000 0.5000 0.5000; neighbours 8 F at 2.65 Å
Y ×2 at 0.5000 0.0000 0.0000; neighbours 8 F at 2.28 Å
F ×8 at 0.7464 0.7464 0.2006; neighbours 2 Y at 2.28 Å, 1 Ba at 2.65 Å
Volume 180.5 Å³ per formula unit, formation energy −4597 kJ/mol